Relaxed crystal structures (calculated, ±0.03 eV per atom)

### Na2YZrP3O12
Space group Cc (No. 9), 76 atoms in the conventional cell
Cell: a = 15.619 Å, b = 8.994 Å, c = 9.117 Å, β = 124.22 °
Na ×4; neighbours 8 O at 2.39–2.79 Å
Na ×4; neighbours 6 O at 2.45–2.81 Å
Y ×4; neighbours 6 O at 2.13–2.24 Å
Zr ×4; neighbours 6 O at 2.02–2.17 Å
P ×4; neighbours 4 O at 1.51–1.56 Å
P ×4; neighbours 4 O at 1.50–1.55 Å
P ×4; neighbours 4 O at 1.51–1.57 Å
O ×4; neighbours 1 P at 1.51 Å, 1 Y at 2.14 Å, 1 Na at 2.67 Å
O ×4; neighbours 1 P at 1.50 Å, 1 Y at 2.13 Å
O ×4; neighbours 1 P at 1.51 Å, 1 Y at 2.23 Å, 1 Na at 2.45 Å
O ×4; neighbours 1 P at 1.57 Å, 1 Zr at 2.07 Å, 1 Na at 2.79 Å
O ×4; neighbours 1 P at 1.55 Å, 1 Zr at 2.02 Å
O ×4; neighbours 1 P at 1.56 Å, 1 Zr at 2.14 Å, 1 Na at 2.46 Å
O ×4; neighbours 1 P at 1.51 Å, 1 Y at 2.19 Å, 1 Na at 2.54 Å
O ×4; neighbours 1 P at 1.53 Å, 1 Y at 2.24 Å, 2 Na at 2.39–2.51 Å
O ×4; neighbours 1 P at 1.52 Å, 1 Y at 2.24 Å, 2 Na at 2.51–2.81 Å
O ×4; neighbours 1 P at 1.54 Å, 1 Zr at 2.08 Å, 1 Na at 2.60 Å
O ×4; neighbours 1 P at 1.55 Å, 1 Zr at 2.13 Å, 2 Na at 2.45–2.71 Å
O ×4; neighbours 1 P at 1.55 Å, 1 Zr at 2.17 Å, 2 Na at 2.42–2.45 Å
Volume 264.7 Å³ per formula unit, formation energy -57.42 eV per formula unit

---

### Na3Zn4P3O19
Space group R3c (No. 161), 174 atoms in the conventional cell
Cell: a = 10.356 Å, c = 25.690 Å
Na ×18; neighbours 7 O at 2.44–2.88 Å
Zn ×18; neighbours 4 O at 1.92–1.94 Å
Zn ×6; neighbours 4 O at 1.93 Å
P ×18; neighbours 4 O at 1.54 Å
O ×6; neighbours 4 Zn at 1.92 Å
O ×18; neighbours 1 P at 1.54 Å, 1 Zn at 1.94 Å, 1 Na at 2.46 Å
O ×18; neighbours 1 P at 1.54 Å, 1 Zn at 1.94 Å, 1 Na at 2.49 Å
O ×18; neighbours 1 P at 1.54 Å, 1 Zn at 1.94 Å, 1 Na at 2.63 Å
O ×18; neighbours 1 P at 1.54 Å, 1 Zn at 1.93 Å, 1 Na at 2.70 Å
O ×18; neighbours 1 O at 1.20 Å, 2 Na at 2.77–2.88 Å
O ×18; neighbours 1 O at 1.20 Å, 1 Na at 2.44 Å
Volume 397.6 Å³ per formula unit, formation energy -53.39 eV per formula unit

---

### NaZnP3O9
Space group I-43d (No. 220), 224 atoms in the conventional cell
Cell: a = 14.495 Å
Na ×16; neighbours 6 O at 2.43 Å
Zn ×16; neighbours 6 O at 2.08 Å
P ×48; neighbours 4 O at 1.48–1.60 Å
O ×48; neighbours 1 P at 1.48 Å, 1 Zn at 2.08 Å, 1 Na at 2.43 Å
O ×48; neighbours 2 P at 1.60 Å
O ×48; neighbours 1 P at 1.48 Å, 1 Zn at 2.08 Å, 1 Na at 2.43 Å
Volume 190.3 Å³ per formula unit, formation energy -34.19 eV per formula unit

---

### Na2ZnP2O7
Space group P4_2/mnm (No. 136), 48 atoms in the conventional cell
Cell: a = 7.699 Å, c = 10.193 Å
Na ×4; neighbours 8 O at 2.36–2.72 Å
Na ×4; neighbours 8 O at 2.61 Å
Zn ×4; neighbours 4 O at 1.93 Å
P ×8; neighbours 4 O at 1.50–1.61 Å
O ×16; neighbours 1 P at 1.52 Å, 1 Zn at 1.93 Å, 2 Na at 2.61–2.72 Å
O ×8; neighbours 1 P at 1.50 Å, 3 Na at 2.36–2.61 Å
O ×4; neighbours 2 P at 1.61 Å, 2 Na at 2.62 Å
Volume 151.1 Å³ per formula unit, formation energy -29.69 eV per formula unit

---

### Na2ZnPO12
Space group P1 (No. 1), 64 atoms in the conventional cell
Cell: a = 6.569 Å, b = 6.995 Å, c = 21.174 Å, α = 91.51 °, β = 90.18 °, γ = 102.15 °
Na: neighbours 5 to 7 O at 2.16–3.04 Å
Zn: neighbours 4 O at 1.92–2.06 Å
P: neighbours 4 O at 1.47–1.66 Å
O: neighbours 0 to 2 O at 1.20–1.50 Å, 0 to 3 Na at 2.16–3.04 Å, 0 to 1 P at 1.47–1.66 Å, 0 to 2 Zn at 1.92–2.06 Å
Volume 237.7 Å³ per formula unit, formation energy -16.88 eV per formula unit

---

### Na2Zn3P4O12
Space group P2_1/c (No. 14), 84 atoms in the conventional cell
Cell: a = 10.210 Å, b = 13.105 Å, c = 8.674 Å, β = 92.51 °
Na ×4; neighbours 6 O at 2.31–2.77 Å
Na ×4; neighbours 8 O at 2.37–3.01 Å
Zn ×4; neighbours 4 O at 1.89–1.98 Å
Zn ×4; neighbours 4 O at 1.93–1.99 Å
Zn ×4; neighbours 4 O at 1.93–2.00 Å
P ×4; neighbours 3 O at 1.53 Å
P ×4; neighbours 3 O at 1.52–1.54 Å
P ×4; neighbours 3 O at 1.52 Å, 1 P at 2.23 Å
P ×4; neighbours 3 O at 1.51–1.54 Å, 1 P at 2.23 Å
O ×4; neighbours 1 P at 1.54 Å, 1 Zn at 1.95 Å, 1 Na at 2.31 Å
O ×4; neighbours 1 P at 1.54 Å, 1 Zn at 1.98 Å, 2 Na at 2.45–2.82 Å
O ×4; neighbours 1 P at 1.54 Å, 1 Zn at 1.93 Å, 2 Na at 2.42–2.65 Å
O ×4; neighbours 1 P at 1.54 Å, 1 Zn at 1.89 Å, 1 Na at 2.51 Å
O ×4; neighbours 1 P at 1.51 Å, 1 Zn at 1.93 Å, 1 Na at 3.01 Å
O ×4; neighbours 1 P at 1.52 Å, 1 Zn at 1.95 Å, 1 Na at 2.77 Å
O ×4; neighbours 1 P at 1.53 Å, 1 Zn at 1.99 Å, 1 Na at 2.37 Å
O ×4; neighbours 1 P at 1.54 Å, 1 Zn at 2.00 Å, 1 Na at 2.37 Å
O ×4; neighbours 1 P at 1.52 Å, 1 Zn at 1.93 Å, 1 Na at 2.54 Å
O ×4; neighbours 1 P at 1.53 Å, 1 Zn at 1.93 Å, 1 Na at 2.48 Å
O ×4; neighbours 1 P at 1.52 Å, 1 Zn at 1.93 Å, 1 Na at 2.39 Å
O ×4; neighbours 1 P at 1.53 Å, 1 Zn at 1.94 Å, 1 Na at 2.42 Å
Volume 289.9 Å³ per formula unit, formation energy -43.81 eV per formula unit

---

Relaxed crystal structures (±0.03 eV/atom)

### Na6Zn3P4O19
Space group P2_13 (No. 198), 128 atoms in the conventional cell
Cell: a = 11.811 Å
Na ×12; neighbours 6 O at 2.29–2.51 Å
Na ×12; neighbours 6 O at 2.33–2.54 Å
Zn ×12; neighbours 4 O at 1.90–1.94 Å
P ×4; neighbours 4 O at 1.51–1.55 Å
P ×4; neighbours 4 O at 1.51–1.55 Å
P ×4; neighbours 4 O at 1.51–1.55 Å
P ×4; neighbours 4 O at 1.50–1.55 Å
O ×4; neighbours 1 P at 1.51 Å, 3 Na at 2.54 Å
O ×12; neighbours 1 P at 1.55 Å, 1 Zn at 1.90 Å, 2 Na at 2.34–2.47 Å
O ×12; neighbours 1 P at 1.55 Å, 1 Zn at 1.94 Å, 1 Na at 2.33 Å
O ×12; neighbours 1 P at 1.55 Å, 1 Zn at 1.93 Å, 1 Na at 2.29 Å
O ×12; neighbours 1 P at 1.55 Å, 1 Zn at 1.92 Å, 2 Na at 2.38–2.49 Å
O ×12; neighbours 2 Na at 2.51 Å
O ×4; neighbours 1 P at 1.50 Å, 3 Na at 2.36 Å
O ×4; neighbours 1 P at 1.51 Å, 3 Na at 2.44 Å
O ×4; neighbours 1 P at 1.51 Å, 3 Na at 2.47 Å
Volume 411.9 Å³ per formula unit, formation energy -1.992 eV/atom
Same arrangement of atoms: Na6Zn3As4O19

---

### Na2Zn2P2O11
Space group P6_1 (No. 169), 102 atoms in the conventional cell
Cell: a = 10.390 Å, c = 15.177 Å
Na ×6; neighbours 5 O at 2.29–2.51 Å
Na ×6; neighbours 7 O at 2.31–3.00 Å
Zn ×6; neighbours 4 O at 1.92–1.98 Å
Zn ×6; neighbours 4 O at 1.91–1.98 Å
P ×6; neighbours 4 O at 1.52–1.55 Å
P ×6; neighbours 4 O at 1.52–1.56 Å
O ×6; neighbours 1 P at 1.53 Å, 1 Zn at 1.98 Å, 1 Na at 2.37 Å
O ×6; neighbours 1 P at 1.54 Å, 1 Zn at 1.94 Å, 2 Na at 2.33–3.00 Å
O ×6; neighbours 1 P at 1.55 Å, 1 Zn at 1.92 Å
O ×6; neighbours 1 P at 1.52 Å, 1 Zn at 1.92 Å, 1 Na at 2.40 Å
O ×6; neighbours 1 O at 1.20 Å
O ×6; neighbours 1 P at 1.56 Å, 1 Zn at 1.96 Å, 2 Na at 2.31–2.38 Å
O ×6; neighbours 2 Na at 2.66–2.88 Å
O ×6; neighbours 1 P at 1.54 Å, 1 Zn at 1.91 Å, 1 Na at 2.51 Å
O ×6; neighbours 1 O at 1.20 Å, 1 Na at 2.53 Å
O ×6; neighbours 1 P at 1.52 Å, 1 Zn at 1.98 Å, 1 Na at 2.39 Å
O ×6; neighbours 1 P at 1.54 Å, 1 Zn at 1.93 Å, 1 Na at 2.29 Å
Volume 236.5 Å³ per formula unit, formation energy -1.796 eV/atom

---

### Na8Zn3ZrP6O24
Space group P3 (No. 143), 126 atoms in the conventional cell
Cell: a = 8.986 Å, c = 21.409 Å
Na ×3; neighbours 6 O at 2.45–2.56 Å
Na ×3; neighbours 7 O at 2.26–2.88 Å
Na ×3; neighbours 6 O at 2.39–2.65 Å
Na ×3; neighbours 7 O at 2.31–3.00 Å
Na ×3; neighbours 6 O at 2.38–2.66 Å
Na ×3; neighbours 7 O at 2.26–2.99 Å
Na ×1; neighbours 6 O at 2.37–2.46 Å
Na ×1; neighbours 6 O at 2.32–2.46 Å
Na ×1; neighbours 6 O at 2.33–2.50 Å
Na ×1; neighbours 6 O at 2.30–2.52 Å
Na ×1; neighbours 6 O at 2.34–2.43 Å
Na ×1; neighbours 6 O at 2.29–2.54 Å
Zr ×1; neighbours 6 O at 1.99–2.17 Å
Zr ×1; neighbours 6 O at 2.03–2.09 Å
Zr ×1; neighbours 6 O at 2.04–2.08 Å
Zn ×1; neighbours 6 O at 1.98–2.23 Å
Zn ×1; neighbours 6 O at 2.01–2.22 Å
Zn ×1; neighbours 6 O at 2.07–2.14 Å
Zn ×1; neighbours 6 O at 1.99–2.27 Å
Zn ×1; neighbours 6 O at 2.00–2.22 Å
Zn ×1; neighbours 6 O at 2.04–2.12 Å
Zn ×1; neighbours 6 O at 2.07–2.10 Å
Zn ×1; neighbours 6 O at 2.00–2.25 Å
Zn ×1; neighbours 6 O at 2.06–2.13 Å
P ×3; neighbours 4 O at 1.53 Å
P ×3; neighbours 4 O at 1.52–1.58 Å
P ×3; neighbours 4 O at 1.52–1.56 Å
P ×3; neighbours 4 O at 1.51–1.59 Å
P ×3; neighbours 4 O at 1.50–1.56 Å
P ×3; neighbours 4 O at 1.52–1.58 Å
O ×3; neighbours 1 P at 1.53 Å, 1 Zn at 1.98 Å, 1 Na at 2.26 Å
O ×3; neighbours 1 P at 1.53 Å, 1 Zn at 2.01 Å, 1 Na at 2.41 Å
O ×3; neighbours 1 P at 1.52 Å, 1 Zn at 2.07 Å, 2 Na at 2.65–2.81 Å
O ×3; neighbours 1 P at 1.53 Å, 1 Zn at 1.99 Å, 1 Na at 2.31 Å
O ×3; neighbours 1 P at 1.52 Å, 1 Zn at 2.00 Å, 1 Na at 2.26 Å
O ×3; neighbours 1 P at 1.51 Å, 1 Zn at 2.04 Å, 2 Na at 2.56–3.00 Å
O ×3; neighbours 1 P at 1.59 Å, 1 Zr at 1.99 Å, 1 Na at 2.66 Å
O ×3; neighbours 1 P at 1.56 Å, 1 Zr at 2.03 Å, 1 Na at 2.99 Å
O ×3; neighbours 1 P at 1.50 Å, 1 Zn at 2.07 Å, 1 Na at 2.65 Å
O ×3; neighbours 1 P at 1.53 Å, 1 Zn at 2.00 Å, 1 Na at 2.40 Å
O ×3; neighbours 1 P at 1.52 Å, 1 Zn at 2.06 Å, 2 Na at 2.55–2.77 Å
O ×3; neighbours 1 P at 1.56 Å, 1 Zr at 2.04 Å, 1 Na at 2.88 Å
O ×3; neighbours 1 P at 1.52 Å, 1 Zn at 2.23 Å, 3 Na at 2.37–2.54 Å
O ×3; neighbours 1 P at 1.52 Å, 1 Zn at 2.22 Å, 3 Na at 2.38–2.46 Å
O ×3; neighbours 1 P at 1.53 Å, 1 Zn at 2.14 Å, 3 Na at 2.45–2.49 Å
O ×3; neighbours 1 P at 1.52 Å, 1 Zn at 2.27 Å, 3 Na at 2.32–2.49 Å
O ×3; neighbours 1 P at 1.53 Å, 1 Zn at 2.22 Å, 3 Na at 2.33–2.53 Å
O ×3; neighbours 1 P at 1.54 Å, 1 Zn at 2.12 Å, 3 Na at 2.30–2.52 Å
O ×3; neighbours 1 P at 1.56 Å, 1 Zr at 2.17 Å, 3 Na at 2.50–2.60 Å
O ×3; neighbours 1 P at 1.58 Å, 1 Zr at 2.09 Å, 3 Na at 2.52–2.66 Å
O ×3; neighbours 1 P at 1.53 Å, 1 Zn at 2.10 Å, 3 Na at 2.43–2.52 Å
O ×3; neighbours 1 P at 1.52 Å, 1 Zn at 2.25 Å, 3 Na at 2.29–2.54 Å
O ×3; neighbours 1 P at 1.54 Å, 1 Zn at 2.13 Å, 3 Na at 2.34–2.49 Å
O ×3; neighbours 1 P at 1.58 Å, 1 Zr at 2.08 Å, 3 Na at 2.53–2.63 Å
Volume 499.1 Å³ per formula unit, formation energy -2.557 eV/atom

---

### Na4ZnZr3P6O24
Space group P1 (No. 1), 114 atoms in the conventional cell
Cell: a = 8.860 Å, b = 8.861 Å, c = 22.274 Å, α = 89.98 °, β = 89.98 °, γ = 60.20 °
Na: neighbours 6 to 8 O at 2.25–3.03 Å
Zr: neighbours 6 O at 2.00–2.15 Å
Zn: neighbours 5 to 6 O at 1.98–2.24 Å
P: neighbours 4 O at 1.49–1.57 Å
O: neighbours 1 P at 1.49–1.57 Å, 0 to 1 Zn at 1.98–2.24 Å, 0 to 3 Na at 2.25–3.03 Å, 0 to 1 Zr at 2.00–2.15 Å
Volume 505.8 Å³ per formula unit, formation energy -2.858 eV/atom